# Relaxed crystal structures (computed, machine-learned potential, ±3 kJ/mol per atom)

Al2FeS4
Space group R3m (No. 160), 21 atoms in the conventional cell
Cell: a = 3.594 Å, c = 35.717 Å
Al ×3 at 0.3333 0.6667 0.9642; neighbours 6 S at 2.38–2.50 Å
Al ×3 at 0.6667 0.3333 0.8630; neighbours 4 S at 2.22–2.27 Å
Fe ×3 at 0.3333 0.6667 0.7306; neighbours 4 S at 2.26–2.41 Å
S ×3 at 0.0000 0.0000 0.9966; neighbours 3 Al at 2.38 Å, 1 Fe at 2.41 Å
S ×3 at 0.3333 0.6667 0.8376; neighbours 3 Al at 2.27 Å
S ×3 at 0.6667 0.3333 0.7554; neighbours 3 Fe at 2.26 Å
S ×3 at 0.6667 0.3333 0.9253; neighbours 4 Al at 2.22–2.50 Å
Volume 133.2 Å³ per formula unit, formation energy -674 kJ/mol
Same arrangement of atoms: MnAl2S4, MnGa2S4, ZnGa2S4, ZnAl2S4

MgMn2O4
Space group P-1 (No. 2), 7 atoms in the conventional cell
Cell: a = 3.063 Å, b = 4.979 Å, c = 5.474 Å, α = 65.02 °, β = 77.59 °, γ = 84.38 °
Mg ×1 at 0.0000 0.0000 0.0000; neighbours 6 O at 2.09–2.15 Å
Mn ×2 at 0.6930 0.7153 0.5513; neighbours 6 O at 1.89–2.58 Å
O ×2 at 0.8791 0.5588 0.2741; neighbours 3 Mn at 1.89–2.12 Å, 1 Mg at 2.09 Å
O ×2 at 0.4016 0.0234 0.2684; neighbours 3 Mn at 1.91–2.58 Å, 2 Mg at 2.12–2.15 Å
Volume 73.9 Å³ per formula unit, formation energy -1547 kJ/mol

Ce6N3S4Br
Space group Pnma (No. 62), 56 atoms in the conventional cell
Cell: a = 11.426 Å, b = 4.022 Å, c = 27.311 Å
Ce ×4 at 0.2511 0.2500 0.3283; neighbours 2 N at 2.37–2.44 Å, 4 S at 2.82–2.98 Å, 1 Br at 3.45 Å
Ce ×4 at 0.7530 0.2500 0.4364; neighbours 1 N at 2.17 Å, 4 S at 2.88–2.93 Å, 1 Br at 3.11 Å
Ce ×4 at 0.1005 0.2500 0.4638; neighbours 3 N at 2.36–2.43 Å, 3 S at 2.94–3.13 Å, 1 Br at 3.20 Å
Ce ×4 at 0.8726 0.7500 0.2834; neighbours 2 N at 2.36 Å, 3 S at 3.02–3.05 Å, 2 Br at 3.11 Å
Ce ×4 at 0.5590 0.2500 0.3077; neighbours 2 N at 2.30–2.36 Å, 4 S at 2.91–2.94 Å
Ce ×4 at 0.0586 0.2500 0.9221; neighbours 2 N at 2.40 Å, 5 S at 2.80–3.23 Å
S ×4 at 0.3133 0.2500 0.6365; neighbours 6 Ce at 2.91–3.23 Å
S ×4 at 0.2965 0.2500 0.8980; neighbours 5 Ce at 2.80–2.94 Å
S ×4 at 0.1333 0.7500 0.2644; neighbours 6 Ce at 2.94–3.03 Å
S ×4 at 0.8568 0.2500 0.9963; neighbours 6 Ce at 2.88–3.15 Å
Br ×4 at 0.0400 0.7500 0.6376; neighbours 5 Ce at 3.11–3.45 Å
N ×4 at 0.9348 0.2500 0.1258; neighbours 4 Ce at 2.30–2.44 Å
N ×4 at 0.4012 0.2500 0.0138; neighbours 4 Ce at 2.17–2.43 Å
N ×4 at 0.6160 0.7500 0.7382; neighbours 4 Ce at 2.36 Å
Volume 313.8 Å³ per formula unit, formation energy -2905 kJ/mol